Crystal structures (computed, machine-learned potential, ±1.2 kcal/mol per atom)

BaCuAlVO5
Space group Pm (No. 6), 9 atoms in the conventional cell
Cell: a = 3.037 Å, b = 3.626 Å, c = 9.574 Å, β = 91.57 °
Ba ×1 at 0.1327 0.0000 0.9782
Al ×1 at 0.5873 0.0000 0.4897
V ×1 at 0.0896 0.5000 0.2855
Cu ×1 at 0.1069 0.5000 0.7122
O ×1 at 0.1420 0.0000 0.3209
O ×1 at 0.6099 0.5000 0.4348
O ×1 at 0.0988 0.0000 0.5950
O ×1 at 0.6185 0.5000 0.8436
O ×1 at 0.6143 0.5000 0.1521
Volume 105.4 Å³ per formula unit, formation energy -502 kcal/mol

---

Na3Nb4Si5PO24
Space group P1 (No. 1), 111 atoms in the conventional cell
Cell: a = 8.787 Å, b = 8.810 Å, c = 22.043 Å, α = 89.50 °, β = 89.93 °, γ = 60.11 °
Na: neighbours 6 to 8 O at 2.32–2.86 Å
Nb: neighbours 6 O at 1.87–2.11 Å
Si: neighbours 4 O at 1.60–1.64 Å
P: neighbours 4 O at 1.52–1.54 Å
O: neighbours 0 to 1 Si at 1.60–1.64 Å, 1 Nb at 1.87–2.11 Å, 0 to 2 Na at 2.32–2.86 Å, 0 to 1 P at 1.52–1.54 Å
Volume 493.1 Å³ per formula unit, formation energy -2460 kcal/mol

---

CaPb2Al2H4O4F6
Space group P-1 (No. 2), 19 atoms in the conventional cell
Cell: a = 5.409 Å, b = 6.531 Å, c = 7.527 Å, α = 78.28 °, β = 70.00 °, γ = 74.20 °
Ca ×1 at 0.5000 0.5000 0.5000
Al ×2 at 0.2777 0.1003 0.6528
H ×2 at 0.2348 0.9263 0.4006
H ×2 at 0.2275 0.9124 0.9727
Pb ×2 at 0.7234 0.6401 0.8993
O ×2 at 0.3453 0.8970 0.4849
O ×2 at 0.3620 0.9090 0.8490
F ×2 at 0.2807 0.3262 0.7675
F ×2 at 0.2248 0.3224 0.4582
F ×2 at 0.9268 0.1304 0.7508
Volume 238.6 Å³ per formula unit, formation energy -1060 kcal/mol

---

NaMg14Zr
Space group P-6m2 (No. 187), 16 atoms in the conventional cell
Cell: a = 6.451 Å, c = 10.209 Å
Na ×1 at 0.6667 0.3333 0.5000
Mg ×3 at 0.6713 0.8357 0.0000
Mg ×3 at 0.6691 0.8346 0.5000
Mg ×6 at 0.8313 0.1687 0.2443
Mg ×2 at 0.3333 0.6667 0.2475
Zr ×1 at 0.6667 0.3333 0.0000
Volume 368.0 Å³ per formula unit, formation energy 16 kcal/mol

---

Li9Co5Mn2O16
Space group C2 (No. 5), 64 atoms in the conventional cell
Cell: a = 18.938 Å, b = 5.616 Å, c = 4.856 Å, β = 99.76 °
Li ×4 at 0.8750 0.2573 0.7520
Li ×4 at 0.6261 0.2436 0.2459
Li ×4 at 0.8764 0.4973 0.2410
Li ×4 at 0.6262 0.5024 0.7543
Li ×2 at 0.5000 0.9978 0.0000
Mn ×2 at 0.0000 0.0054 0.0000
Mn ×2 at 0.5000 0.2391 0.5000
Co ×4 at 0.7498 0.0002 0.5001
Co ×4 at 0.7500 0.2501 0.9999
Co ×2 at 0.5000 0.7515 0.5000
O ×4 at 0.9431 0.2368 0.1330
O ×4 at 0.6957 0.2509 0.6305
O ×4 at 0.9435 0.7636 0.1386
O ×4 at 0.9426 0.5025 0.6061
O ×4 at 0.6958 0.4999 0.1316
O ×4 at 0.9443 0.9985 0.6341
O ×4 at 0.6955 0.7496 0.6302
O ×4 at 0.6951 0.0003 0.1297
Volume 254.5 Å³ per formula unit, formation energy -1418 kcal/mol

---

Na7Mg2La2P5SO24
Space group P1 (No. 1), 123 atoms in the conventional cell
Cell: a = 9.027 Å, b = 9.046 Å, c = 21.608 Å, α = 89.08 °, β = 89.40 °, γ = 61.91 °
Na: neighbours 6 to 9 O at 2.17–3.05 Å
La: neighbours 7 to 8 O at 2.31–2.81 Å
Mg: neighbours 5 to 6 O at 1.95–2.34 Å
P: neighbours 4 O at 1.51–1.57 Å
S: neighbours 4 O at 1.45–1.49 Å
O: neighbours 0 to 1 S at 1.45–1.49 Å, 0 to 2 La at 2.31–2.81 Å, 1 to 3 Na at 2.17–3.05 Å, 0 to 1 P at 1.51–1.57 Å, 0 to 1 Mg at 1.95–2.34 Å
Volume 518.8 Å³ per formula unit, formation energy -2605 kcal/mol

---

FeOF
Space group Pm (No. 6), 54 atoms in the conventional cell
Cell: a = 13.832 Å, b = 3.030 Å, c = 13.863 Å, β = 90.00 °
Fe ×1 at 0.0169 0.5000 0.0078
Fe ×1 at 0.0089 0.5000 0.6756
Fe ×1 at 0.0010 0.5000 0.3224
Fe ×1 at 0.1537 0.0000 0.8378
Fe ×1 at 0.1539 0.0000 0.5099
Fe ×1 at 0.1642 0.0000 0.1759
Fe ×1 at 0.3475 0.5000 0.0019
Fe ×1 at 0.3436 0.5000 0.6635
Fe ×1 at 0.3338 0.5000 0.3255
Fe ×1 at 0.4831 0.0000 0.4950
Fe ×1 at 0.5025 0.0000 0.8511
Fe ×1 at 0.4865 0.0000 0.1713
Fe ×1 at 0.6689 0.5000 0.9964
Fe ×1 at 0.6775 0.5000 0.6704
Fe ×1 at 0.6813 0.5000 0.3356
Fe ×1 at 0.8407 0.0000 0.8173
Fe ×1 at 0.8197 0.0000 0.5052
Fe ×1 at 0.8130 0.0000 0.1614
O ×1 at 0.0735 0.0000 0.7285
O ×1 at 0.0690 0.0000 0.0700
O ×1 at 0.1023 0.5000 0.8990
O ×1 at 0.0974 0.5000 0.5635
O ×1 at 0.0962 0.5000 0.2351
O ×1 at 0.2635 0.0000 0.2676
O ×1 at 0.3919 0.0000 0.4007
O ×1 at 0.4007 0.0000 0.0638
O ×1 at 0.4323 0.5000 0.8945
O ×1 at 0.4325 0.5000 0.5685
O ×1 at 0.4370 0.5000 0.2334
O ×1 at 0.6065 0.0000 0.9316
O ×1 at 0.7286 0.0000 0.7354
O ×1 at 0.7341 0.0000 0.3992
O ×1 at 0.7328 0.0000 0.0579
O ×1 at 0.7687 0.5000 0.5672
O ×1 at 0.7671 0.5000 0.2302
O ×1 at 0.9030 0.5000 0.7636
F ×1 at 0.0603 0.0000 0.3977
F ×1 at 0.2412 0.5000 0.7656
F ×1 at 0.2249 0.5000 0.4389
F ×1 at 0.2332 0.5000 0.0976
F ×1 at 0.2675 0.0000 0.9324
F ×1 at 0.2665 0.0000 0.6046
F ×1 at 0.3994 0.0000 0.7334
F ×1 at 0.5589 0.5000 0.7603
F ×1 at 0.5648 0.5000 0.4330
F ×1 at 0.5681 0.5000 0.1041
F ×1 at 0.5989 0.0000 0.5983
F ×1 at 0.6016 0.0000 0.2692
F ×1 at 0.7763 0.5000 0.8965
F ×1 at 0.9039 0.5000 0.4308
F ×1 at 0.9013 0.5000 0.1035
F ×1 at 0.9346 0.0000 0.9374
F ×1 at 0.9363 0.0000 0.5951
F ×1 at 0.9287 0.0000 0.2679
Volume 32.3 Å³ per formula unit, formation energy -143 kcal/mol

---

Na3Mn2C2P2O14
Space group P2_1 (No. 4), 46 atoms in the conventional cell
Cell: a = 10.328 Å, b = 6.243 Å, c = 10.333 Å, β = 119.65 °
Na ×2 at 0.2284 0.5483 0.5087
Na ×2 at 0.2301 0.9840 0.0143
Na ×2 at 0.2279 0.5019 0.0100
Mn ×2 at 0.3511 0.2470 0.7845
Mn ×2 at 0.3463 0.2417 0.2978
P ×2 at 0.4352 0.7471 0.8665
P ×2 at 0.4318 0.7470 0.3561
C ×2 at 0.0925 0.2460 0.7021
C ×2 at 0.0764 0.2571 0.1967
O ×2 at 0.0620 0.7488 0.8713
O ×2 at 0.0389 0.7433 0.3385
O ×2 at 0.1551 0.2528 0.6180
O ×2 at 0.1514 0.2435 0.1221
O ×2 at 0.2013 0.2414 0.8434
O ×2 at 0.1617 0.2768 0.3364
O ×2 at 0.3438 0.9452 0.7823
O ×2 at 0.3333 0.5548 0.7835
O ×2 at 0.3291 0.9358 0.2775
O ×2 at 0.3463 0.5491 0.2713
O ×2 at 0.4695 0.7326 0.5197
O ×2 at 0.4221 0.2722 0.6483
O ×2 at 0.4609 0.7507 0.0290
O ×2 at 0.4182 0.2348 0.1312
Volume 289.5 Å³ per formula unit, formation energy -1112 kcal/mol


Crystal structures (±5 kJ/mol per atom)

Rb2AgYI6
Space group Fm-3m (No. 225), 40 atoms in the conventional cell
Cell: a = 11.870 Å
Rb ×8; neighbours 12 I at 4.20 Å
Y ×4; neighbours 6 I at 2.97 Å
Ag ×4; neighbours 6 I at 2.96 Å
I ×24; neighbours 1 Ag at 2.96 Å, 1 Y at 2.97 Å, 4 Rb at 4.20 Å
Volume 418.1 Å³ per formula unit, formation energy -1323 kJ/mol
Same arrangement of atoms: Cs2KEuCl6, Rb2AgGaBr6, Cs2NaBiF6, Ba2SmUO6

---

Y4Al2O9
Space group P2_1/c (No. 14), 60 atoms in the conventional cell
Cell: a = 7.322 Å, b = 10.378 Å, c = 11.098 Å, β = 108.36 °
Y ×4; neighbours 6 O at 2.20–2.36 Å
Y ×4; neighbours 7 O at 2.25–2.71 Å
Y ×4; neighbours 7 O at 2.24–2.52 Å
Y ×4; neighbours 7 O at 2.21–2.47 Å
Al ×4; neighbours 4 O at 1.74 Å
Al ×4; neighbours 4 O at 1.73–1.76 Å
O ×4; neighbours 1 Al at 1.74 Å, 3 Y at 2.20–2.43 Å
O ×4; neighbours 1 Al at 1.76 Å, 3 Y at 2.25–2.47 Å
O ×4; neighbours 1 Al at 1.74 Å, 3 Y at 2.29–2.71 Å
O ×4; neighbours 1 Al at 1.74 Å, 3 Y at 2.25–2.52 Å
O ×4; neighbours 2 Al at 1.75 Å, 2 Y at 2.38–2.46 Å
O ×4; neighbours 1 Al at 1.73 Å, 2 Y at 2.27–2.29 Å
O ×4; neighbours 4 Y at 2.21–2.26 Å
O ×4; neighbours 1 Al at 1.75 Å, 3 Y at 2.28–2.50 Å
O ×4; neighbours 4 Y at 2.29–2.37 Å
Volume 200.1 Å³ per formula unit, formation energy -5544 kJ/mol

---

LiGaTe2
Space group I-42d (No. 122), 16 atoms in the conventional cell
Cell: a = 6.288 Å, c = 11.722 Å
Li ×4; neighbours 4 Te at 2.71 Å
Ga ×4; neighbours 4 Te at 2.61 Å
Te ×8; neighbours 2 Ga at 2.61 Å, 2 Li at 2.71 Å
Volume 115.9 Å³ per formula unit, formation energy -286 kJ/mol
Same arrangement of atoms: BeSiAs2, ZnSiP2, CuBS2, ZnSiAs2

---

Y2PdZn
Space group Fm-3m (No. 225), 16 atoms in the conventional cell
Cell: a = 7.026 Å
Y ×8; neighbours 4 Pd at 3.04 Å, 4 Zn at 3.04 Å, 6 Y at 3.51 Å
Zn ×4; neighbours 8 Y at 3.04 Å
Pd ×4; neighbours 8 Y at 3.04 Å
Volume 86.7 Å³ per formula unit, formation energy -233 kJ/mol
Same arrangement of atoms: Eu2HgGa, Sc2HgIn, LiTm2Au, Ho2CdTl

---

SmZrF7
Space group P2_1 (No. 4), 18 atoms in the conventional cell
Cell: a = 6.146 Å, b = 5.800 Å, c = 8.312 Å, β = 102.73 °
Sm ×2; neighbours 8 F at 2.23–2.41 Å
Zr ×2; neighbours 6 F at 2.00–2.02 Å
F ×2; neighbours 2 Sm at 2.23–2.26 Å
F ×2; neighbours 1 Zr at 2.01 Å, 1 Sm at 2.30 Å
F ×2; neighbours 1 Zr at 2.00 Å, 1 Sm at 2.37 Å
F ×2; neighbours 1 Zr at 2.02 Å, 1 Sm at 2.34 Å
F ×2; neighbours 1 Zr at 2.01 Å, 1 Sm at 2.35 Å
F ×2; neighbours 1 Zr at 2.01 Å, 1 Sm at 2.39 Å
F ×2; neighbours 1 Zr at 2.00 Å, 1 Sm at 2.41 Å
Volume 144.5 Å³ per formula unit, formation energy -3591 kJ/mol

---

La3Rh4Ge4
Space group Immm (No. 71), 22 atoms in the conventional cell
Cell: a = 4.158 Å, b = 4.232 Å, c = 25.134 Å
La ×4; neighbours 8 Rh at 3.18–3.37 Å, 7 Ge at 3.18–3.92 Å, 6 La at 4.16–4.23 Å
La ×2; neighbours 8 Ge at 3.22 Å, 4 Rh at 3.27 Å, 8 La at 4.16–4.23 Å
Ge ×4; neighbours 2 Rh at 2.47 Å, 1 Ge at 2.49 Å, 6 La at 3.18–3.22 Å
Ge ×4; neighbours 5 Rh at 2.45–2.48 Å, 5 La at 3.25–3.92 Å
Rh ×4; neighbours 3 Ge at 2.47 Å, 6 La at 3.18–3.27 Å
Rh ×4; neighbours 4 Ge at 2.45–2.48 Å, 4 Rh at 2.97 Å, 4 La at 3.35–3.37 Å
Volume 221.1 Å³ per formula unit, formation energy -1008 kJ/mol

---

RbMg6YO8
Space group P4/mmm (No. 123), 16 atoms in the conventional cell
Cell: a = 4.559 Å, c = 9.051 Å
Rb ×1; neighbours 6 O at 2.28–2.42 Å
Y ×1; neighbours 6 O at 2.11–2.28 Å
Mg ×1; neighbours 6 O at 2.26–2.28 Å
Mg ×1; neighbours 6 O at 2.27 Å
Mg ×4; neighbours 6 O at 2.10–2.43 Å
O ×2; neighbours 1 Y at 2.11 Å, 4 Mg at 2.30 Å, 1 Rb at 2.42 Å
O ×2; neighbours 6 Mg at 2.26–2.29 Å
O ×2; neighbours 4 Mg at 2.28–2.43 Å, 2 Y at 2.28 Å
O ×2; neighbours 4 Mg at 2.10–2.28 Å, 2 Rb at 2.28 Å
Volume 188.1 Å³ per formula unit, formation energy -3986 kJ/mol
Same arrangement of atoms: Mg6ZnHfO8, SrMg6CdO8, Mg6CoHfO8, Mg6CrVO8

---

Tb2Mn3Cu9P7
Space group P-6 (No. 174), 21 atoms in the conventional cell
Cell: a = 9.583 Å, c = 3.769 Å
Tb ×1; neighbours 6 P at 2.89 Å, 12 Cu at 3.20–3.28 Å, 2 Tb at 3.77 Å
Tb ×1; neighbours 6 P at 2.88 Å, 9 Cu at 3.18–3.22 Å, 3 Mn at 3.68 Å, 2 Tb at 3.77 Å
Mn ×3; neighbours 5 P at 2.51–2.67 Å, 7 Cu at 2.79–2.90 Å, 2 Mn at 3.23 Å, 1 Tb at 3.68 Å
Cu ×3; neighbours 4 P at 2.37–2.43 Å, 3 Cu at 2.64–2.70 Å, 2 Mn at 2.90 Å, 3 Tb at 3.18–3.28 Å
Cu ×3; neighbours 4 P at 2.36–2.42 Å, 3 Cu at 2.64–2.66 Å, 4 Mn at 2.85–2.87 Å, 1 Tb at 3.20 Å
Cu ×3; neighbours 4 P at 2.39–2.44 Å, 4 Cu at 2.66–2.70 Å, 1 Mn at 2.79 Å, 3 Tb at 3.20–3.22 Å
P ×3; neighbours 5 Cu at 2.37–2.41 Å, 2 Mn at 2.67 Å, 2 Tb at 2.88 Å
P ×3; neighbours 6 Cu at 2.39–2.44 Å, 1 Mn at 2.51 Å, 2 Tb at 2.89 Å
P ×1; neighbours 3 Cu at 2.36 Å, 6 Mn at 2.65 Å
Volume 299.8 Å³ per formula unit, formation energy -1150 kJ/mol